## Crystal structures (calculated, from a machine-learned potential, ±5 kJ/mol per atom)

Hf3Ni2Si3
Space group Cmcm (No. 63), 32 atoms in the conventional cell
Cell: a = 3.829 Å, b = 9.800 Å, c = 12.842 Å
Hf ×4 at 0.0000 0.3666 0.2500; neighbours 5 Si at 2.69–2.88 Å, 4 Ni at 2.94 Å, 8 Hf at 3.27–3.83 Å
Hf ×8 at 0.5000 0.4257 0.6175; neighbours 7 Si at 2.70–3.24 Å, 4 Ni at 2.82–3.00 Å, 7 Hf at 3.27–3.83 Å
Si ×4 at 0.5000 0.1605 0.2500; neighbours 2 Ni at 2.39 Å, 7 Hf at 2.70–2.88 Å
Si ×8 at 0.5000 0.1111 0.5411; neighbours 3 Ni at 2.27–2.36 Å, 1 Si at 2.42 Å, 6 Hf at 2.69–3.24 Å
Ni ×8 at 0.0000 0.2180 0.9116; neighbours 4 Si at 2.27–2.39 Å, 6 Hf at 2.82–3.00 Å, 2 Ni at 3.04 Å
Volume 120.5 Å³ per formula unit, formation energy -707 kJ/mol

---

Ca5Co2Nb4O18
Space group Pc (No. 7), 58 atoms in the conventional cell
Cell: a = 9.406 Å, b = 5.381 Å, c = 16.384 Å, β = 124.73 °
Ca ×2 at 0.5483 0.2431 0.4039; neighbours 10 O at 2.35–3.12 Å
Ca ×2 at 0.1151 0.7379 0.4290; neighbours 10 O at 2.32–3.11 Å
Ca ×2 at 0.4331 0.2496 0.5861; neighbours 10 O at 2.33–3.06 Å
Ca ×2 at 0.2230 0.2434 0.7345; neighbours 10 O at 2.32–3.11 Å
Ca ×2 at 0.8795 0.2360 0.0663; neighbours 9 O at 2.34–3.12 Å
Nb ×2 at 0.1571 0.7554 0.8331; neighbours 6 O at 1.87–2.07 Å
Nb ×2 at 0.3293 0.7490 0.6605; neighbours 6 O at 1.89–2.05 Å
Nb ×2 at 0.8186 0.7360 0.1595; neighbours 6 O at 1.86–2.14 Å
Nb ×2 at 0.6739 0.7391 0.3339; neighbours 6 O at 1.88–2.10 Å
Co ×2 at 0.9823 0.2454 0.4928; neighbours 6 O at 1.80–2.13 Å
Co ×2 at 0.4972 0.2508 0.9968; neighbours 6 O at 1.91–1.95 Å
O ×2 at 0.8860 0.5788 0.4287; neighbours 1 Nb at 1.90 Å, 1 Co at 2.01 Å, 2 Ca at 2.32–2.50 Å
O ×2 at 0.6671 0.4687 0.0983; neighbours 1 Nb at 1.86 Å, 1 Co at 1.92 Å, 3 Ca at 2.59–3.12 Å
O ×2 at 0.7912 0.0547 0.4237; neighbours 1 Co at 1.80 Å, 1 Nb at 2.10 Å, 2 Ca at 2.35–2.53 Å
O ×2 at 0.2156 0.5531 0.0890; neighbours 1 Nb at 1.93 Å, 1 Co at 2.13 Å, 3 Ca at 2.33–2.72 Å
O ×2 at 0.3474 0.5330 0.9413; neighbours 1 Co at 1.91 Å, 1 Nb at 2.04 Å, 3 Ca at 2.34–2.59 Å
O ×2 at 0.2681 0.3305 0.2579; neighbours 2 Nb at 2.03–2.07 Å, 3 Ca at 2.32–3.11 Å
O ×2 at 0.9331 0.6619 0.0954; neighbours 1 Nb at 1.93 Å, 1 Co at 2.04 Å, 3 Ca at 2.34–3.12 Å
O ×2 at 0.5918 0.3198 0.9221; neighbours 1 Co at 1.91 Å, 1 Nb at 2.01 Å, 4 Ca at 2.38–3.08 Å
O ×2 at 0.3244 0.9608 0.3912; neighbours 1 Co at 1.93 Å, 1 Nb at 2.00 Å, 3 Ca at 2.43–2.66 Å
O ×2 at 0.9965 0.0396 0.2213; neighbours 2 Nb at 1.92–2.14 Å, 2 Ca at 2.37–2.53 Å
O ×2 at 0.0888 0.8261 0.9181; neighbours 1 Nb at 1.87 Å, 1 Co at 2.01 Å, 3 Ca at 2.36–3.04 Å
O ×2 at 0.1286 0.9496 0.5866; neighbours 1 Nb at 1.89 Å, 1 Co at 2.09 Å, 3 Ca at 2.39–2.76 Å
O ×2 at 0.4612 0.9635 0.2500; neighbours 2 Nb at 2.00–2.05 Å, 3 Ca at 2.38–2.79 Å
O ×2 at 0.4005 0.8169 0.5722; neighbours 1 Co at 1.94 Å, 1 Nb at 1.94 Å, 3 Ca at 2.34–3.06 Å
O ×2 at 0.0217 0.5540 0.2780; neighbours 2 Nb at 1.97–2.04 Å, 2 Ca at 2.32–2.61 Å
O ×2 at 0.6524 0.0334 0.5568; neighbours 1 Co at 1.95 Å, 1 Nb at 1.95 Å, 3 Ca at 2.39–2.64 Å
O ×2 at 0.7386 0.8231 0.2446; neighbours 2 Nb at 1.93–1.98 Å, 2 Ca at 2.58–3.11 Å
O ×2 at 0.5426 0.4643 0.2557; neighbours 2 Nb at 1.88–2.05 Å, 2 Ca at 2.68–2.81 Å
Volume 340.8 Å³ per formula unit, formation energy -7917 kJ/mol

---

Ba2Zn3P2O2
Space group I4/mmm (No. 139), 18 atoms in the conventional cell
Cell: a = 4.112 Å, c = 19.313 Å
Ba ×4 at 0.0000 0.0000 0.5911; neighbours 4 O at 2.71 Å, 4 P at 3.34 Å, 4 Zn at 3.69 Å
Zn ×2 at 0.0000 0.0000 0.0000; neighbours 4 O at 2.06 Å
Zn ×4 at 0.0000 0.5000 0.7500; neighbours 4 P at 2.50 Å, 4 Zn at 2.91 Å, 4 Ba at 3.69 Å
P ×4 at 0.5000 0.5000 0.6766; neighbours 4 Zn at 2.50 Å, 4 Ba at 3.34 Å
O ×4 at 0.5000 0.0000 0.5000; neighbours 2 Zn at 2.06 Å, 4 Ba at 2.71 Å
Volume 163.3 Å³ per formula unit, formation energy -1327 kJ/mol